## Crystal structure (calculated, ±0.7 kcal/mol per atom)

LiNi4O5
Space group I4/m (No. 87), 20 atoms in the conventional cell
Cell: a = 6.489 Å, c = 4.101 Å
Li ×2 at 0.0000 0.0000 0.0000; neighbours 6 O at 2.05–2.11 Å
Ni ×8 at 0.2965 0.1012 0.5000; neighbours 6 O at 2.01–2.07 Å
O ×8 at 0.6030 0.1913 0.5000; neighbours 5 Ni at 2.01–2.07 Å, 1 Li at 2.11 Å
O ×2 at 0.5000 0.5000 0.0000; neighbours 4 Ni at 2.03 Å, 2 Li at 2.05 Å
Volume 86.3 Å³ per formula unit, formation energy -306 kcal/mol

---

VS2O8
Space group Pbca (No. 61), 88 atoms in the conventional cell
Cell: a = 8.809 Å, b = 12.642 Å, c = 9.043 Å
V ×8 at 0.8897 0.8725 0.8547; neighbours 6 O at 1.88–1.96 Å
S ×8 at 0.9376 0.2829 0.9266; neighbours 4 O at 1.41–1.52 Å
S ×8 at 0.3139 0.5157 0.8461; neighbours 4 O at 1.41–1.51 Å
O ×8 at 0.3014 0.5240 0.0098; neighbours 1 S at 1.49 Å, 1 V at 1.95 Å
O ×8 at 0.0112 0.6303 0.9891; neighbours 1 S at 1.41 Å
O ×8 at 0.5220 0.6769 0.9849; neighbours 1 S at 1.48 Å, 1 V at 1.96 Å
O ×8 at 0.7658 0.2798 0.9129; neighbours 1 S at 1.52 Å, 1 V at 1.88 Å
O ×8 at 0.2741 0.9167 0.8089; neighbours 1 S at 1.51 Å, 1 V at 1.88 Å
O ×8 at 0.0258 0.9861 0.8103; neighbours 1 S at 1.50 Å, 1 V at 1.91 Å
O ×8 at 0.9949 0.2818 0.7699; neighbours 1 S at 1.50 Å, 1 V at 1.90 Å
O ×8 at 0.2671 0.6068 0.7689; neighbours 1 S at 1.41 Å
Volume 125.9 Å³ per formula unit, formation energy -423 kcal/mol